# Solid-state reactions, energies at 0 K (computed)

MgF2 + ZnBr2 ⟶ MgBr2 + ZnF2
Formation energies (kJ/mol): MgF2 -1127.3; ZnBr2 -320.4; MgBr2 -512.0; ZnF2 -772.5.
ΔE = 1×(-512.0) + 1×(-772.5) − 1×(-1127.3) − 1×(-320.4) ≈ 163 ± 4 kJ/mol

Li3N + ScF3 ⟶ 3 LiF + ScN
Formation energies (kJ/mol): Li3N -168; ScF3 -1653; LiF -620; ScN -412.
ΔE = 3×(-620) + 1×(-412) − 1×(-168) − 1×(-1653) = -451 ± 30 kJ/mol

Na2Se + Rb2O ⟶ Na2O + Rb2Se
Formation energies (kJ/mol): Na2Se -367; Rb2O -324; Na2O -414; Rb2Se -362.
ΔE = 1×(-414) + 1×(-362) − 1×(-367) − 1×(-324) = -85 ± 17 kJ/mol

2 CsI + CdBr2 ⟶ 2 CsBr + CdI2
Formation energies (kJ/mol): CsI -348.2; CdBr2 -305.3; CsBr -400.1; CdI2 -205.5.
ΔE = 2×(-400.1) + 1×(-205.5) − 2×(-348.2) − 1×(-305.3) ≈ -4 ± 5 kJ/mol

Li3N + NdF3 ⟶ 3 LiF + NdN
Formation energies (kJ/mol): Li3N -167.8; NdF3 -1699.1; LiF -619.8; NdN -304.8.
ΔE = 3×(-619.8) + 1×(-304.8) − 1×(-167.8) − 1×(-1699.1) ≈ -297 ± 30 kJ/mol

2 Li2O + HfTe2 ⟶ 2 Li2Te + HfO2
Formation energies (kJ/mol): Li2O -601; HfTe2 -287; Li2Te -348; HfO2 -1122.
ΔE = 2×(-348) + 1×(-1122) − 2×(-601) − 1×(-287) = -329 ± 30 kJ/mol

2 Sc2S3 + 3 ZrI4 ⟶ 4 ScI3 + 3 ZrS2
Formation energies (kJ/mol): Sc2S3 -1068; ZrI4 -498; ScI3 -501; ZrS2 -504.
ΔE = 4×(-501) + 3×(-504) − 2×(-1068) − 3×(-498) = 114 ± 60 kJ/mol

2 CsCl + CdF2 ⟶ 2 CsF + CdCl2
Formation energies (kJ/mol): CsCl -443.9; CdF2 -705.4; CsF -555.3; CdCl2 -394.3.
ΔE = 2×(-555.3) + 1×(-394.3) − 2×(-443.9) − 1×(-705.4) ≈ 88 ± 5 kJ/mol


# Lowest-energy products of mixtures of solids, 0 K

MgF2 + InF3: no products of lower energy found
PrN + Ac: no products of lower energy found
WO3 + Np2O5: no products of lower energy found


MgF2 + CdF2: no products of lower energy found
SmI3 + DyI3: no products of lower energy found
SiCl4 + UCl6: no products of lower energy found
NdI3 + Ga: no products of lower energy found
YF3 + Pd: no products of lower energy found
TbF3 + Rh: no products of lower energy found


# MgF2 polymorphs (±1.9 kJ/mol)

1) Imma, 53.4 Å³ per formula unit, relative energy 43.6 kJ/mol; a = 3.842 Å, b = 6.318 Å, c = 8.798 Å
   Mg (0.000, 0.250, 0.111): 5 F at 1.86–1.99 Å
   F (0.500, 0.750, 0.837): 3 Mg at 1.97–1.99 Å
   F (0.000, 0.000, 0.000): 2 Mg at 1.86 Å

2) Amm2, 30.1 Å³ per formula unit, relative energy 81.1 kJ/mol; a = 3.155 Å, b = 2.770 Å, c = 6.879 Å
   Mg (0.000, 0.500, 0.488): 7 F at 1.97–2.13 Å
   F (0.500, 0.000, 0.437): 4 Mg at 2.13 Å
   F (0.000, 0.500, 0.201): 3 Mg at 1.97–2.02 Å

3) P4_2/mnm, 32.1 Å³ per formula unit, relative energy 0.0 kJ/mol; a = 4.598 Å, c = 3.031 Å
   Mg (0.500, 0.500, 0.500): 6 F at 1.97 Å
   F (0.697, 0.697, 0.000): 3 Mg at 1.97 Å


# MgMn6O5F7 polymorphs (±12 kJ/mol)

1) P1, 212.7 Å³ per formula unit, relative energy 0.0 kJ/mol; a = 6.118 Å, b = 6.224 Å, c = 6.444 Å, α = 79.8 °, β = 79.8 °, γ = 62.3 °
   Mg: 2 F at 1.98 Å, 4 O at 2.13–2.25 Å
   Mn: 2 to 4 O at 1.83–2.16 Å, 2 to 5 F at 1.93–2.46 Å
   O: 3 Mn at 1.83–2.16 Å, 0 to 1 Mg at 2.13–2.25 Å
   F: 3 to 4 Mn at 1.93–2.46 Å, 0 to 1 Mg at 1.98 Å
2) P1, 226.7 Å³ per formula unit, relative energy 13.6 kJ/mol; a = 5.870 Å, b = 6.030 Å, c = 7.397 Å, α = 68.8 °, β = 70.5 °, γ = 74.2 °
   Mg: 2 O at 1.98–2.01 Å, 4 F at 1.99–2.01 Å
   Mn: 1 to 3 O at 1.81–2.10 Å, 3 to 4 F at 1.92–2.47 Å
   O: 2 to 3 Mn at 1.81–2.10 Å, 0 to 1 Mg at 1.98–2.01 Å
   F: 0 to 1 Mg at 1.99–2.01 Å, 2 to 3 Mn at 1.92–2.47 Å
3) P1, 225.5 Å³ per formula unit, relative energy 51.3 kJ/mol; a = 5.771 Å, b = 6.149 Å, c = 7.447 Å, α = 113.5 °, β = 95.0 °, γ = 106.9 °
   Mg: 2 F at 1.93–1.96 Å, 4 O at 2.00–2.14 Å
   Mn: 1 to 3 O at 1.84–2.22 Å, 3 to 4 F at 1.91–2.48 Å, 0 to 1 Mn at 2.76 Å
   O: 2 to 3 Mn at 1.84–2.22 Å, 0 to 1 Mg at 2.00–2.14 Å
   F: 3 Mn at 1.91–2.48 Å, 0 to 1 Mg at 1.93–1.96 Å
4) P1, 223.4 Å³ per formula unit, relative energy 89.5 kJ/mol; a = 5.762 Å, b = 6.010 Å, c = 7.249 Å, α = 68.8 °, β = 74.3 °, γ = 77.6 °
   Mg: 4 F at 1.91–2.16 Å, 2 O at 2.01–2.03 Å
   Mn: 2 to 4 F at 1.95–2.30 Å, 2 to 3 O at 1.83–2.29 Å
   O: 3 Mn at 1.83–2.29 Å, 0 to 1 Mg at 2.01–2.03 Å
   F: 2 to 3 Mn at 1.95–2.30 Å, 0 to 1 Mg at 1.91–2.16 Å
5) P1, 225.6 Å³ per formula unit, relative energy 14.1 kJ/mol; a = 5.875 Å, b = 5.984 Å, c = 7.634 Å, α = 112.7 °, β = 97.1 °, γ = 108.4 °
   Mg: 3 O at 1.97–2.03 Å, 3 F at 1.97–2.04 Å
   Mn: 1 to 3 O at 1.87–2.24 Å, 3 to 4 F at 1.93–2.45 Å
   O: 2 to 3 Mn at 1.87–2.24 Å, 0 to 1 Mg at 1.97–2.03 Å
   F: 0 to 1 Mg at 1.97–2.04 Å, 3 Mn at 1.93–2.45 Å
6) C2, 212.4 Å³ per formula unit, relative energy 46.1 kJ/mol; a = 10.246 Å, b = 6.561 Å, c = 6.511 Å, β = 103.9 °
   Mg: 4 O at 2.05–2.11 Å, 2 F at 2.17 Å
   Mn: 2 to 5 F at 1.93–2.48 Å, 2 to 4 O at 1.81–2.19 Å
   O: 3 Mn at 1.81–2.19 Å, 0 to 1 Mg at 2.05–2.11 Å
   F: 3 to 4 Mn at 1.93–2.48 Å, 0 to 1 Mg at 2.17 Å